# Crystal structures (calculated, from a machine-learned potential, ±0.7 kcal/mol per atom)

### Pb3La3I13O40
Space group R3c (No. 161), 354 atoms in the conventional cell
Cell: a = 22.035 Å, c = 13.824 Å
La ×18 at 0.8644 0.4942 0.8954; neighbours 9 O at 2.45–2.72 Å
Pb ×18 at 0.7578 0.4389 0.6214; neighbours 7 O at 2.30–3.00 Å
I ×18 at 0.7131 0.5261 0.8216; neighbours 3 O at 1.79–1.82 Å
I ×18 at 0.0451 0.4945 0.9090; neighbours 3 O at 1.79–1.82 Å
I ×6 at 0.6667 0.3333 0.4085; neighbours 3 O at 1.81 Å
I ×18 at 0.9660 0.6372 0.6883; neighbours 3 O at 1.80–1.82 Å
I ×18 at 0.9260 0.4474 0.6521; neighbours 3 O at 1.80–1.82 Å
O ×6 at 0.6667 0.3333 0.6725; neighbours 3 Pb at 2.30 Å
O ×18 at 0.9394 0.6135 0.8127; neighbours 1 I at 1.81 Å, 1 La at 2.57 Å
O ×18 at 0.6837 0.5204 0.6980; neighbours 1 I at 1.81 Å
O ×18 at 0.9940 0.5312 0.6082; neighbours 1 I at 1.80 Å
O ×18 at 0.6696 0.4062 0.4732; neighbours 1 I at 1.81 Å, 2 Pb at 2.66–3.00 Å, 1 La at 2.72 Å
O ×18 at 0.6261 0.0496 0.0210; neighbours 1 I at 1.82 Å, 1 La at 2.54 Å
O ×18 at 0.4151 0.2469 0.6278; neighbours 1 I at 1.79 Å, 1 Pb at 2.79 Å
O ×18 at 0.1039 0.5186 0.8060; neighbours 1 I at 1.82 Å, 1 La at 2.50 Å
O ×18 at 0.7644 0.4836 0.7967; neighbours 1 I at 1.82 Å, 1 La at 2.50 Å, 1 Pb at 2.59 Å
O ×18 at 0.6382 0.4513 0.8726; neighbours 1 I at 1.79 Å, 1 La at 2.57 Å
O ×18 at 0.0600 0.6793 0.6987; neighbours 1 I at 1.80 Å
O ×18 at 0.9706 0.4896 0.8471; neighbours 1 I at 1.81 Å, 1 La at 2.48 Å
O ×18 at 0.8733 0.4756 0.7195; neighbours 1 I at 1.82 Å, 1 La at 2.49 Å, 1 Pb at 2.63 Å
O ×18 at 0.8653 0.4224 0.5519; neighbours 1 I at 1.81 Å, 1 La at 2.45 Å, 1 Pb at 2.74 Å
Volume 968.8 Å³ per formula unit, formation energy -1306 kcal/mol

### La2SiI2O4
Space group P2_1/c (No. 14), 72 atoms in the conventional cell
Cell: a = 8.398 Å, b = 8.562 Å, c = 22.167 Å, β = 92.70 °
La ×4 at 0.3789 0.4350 0.6532; neighbours 5 O at 2.39–2.62 Å, 3 I at 3.29–3.37 Å
La ×4 at 0.8789 0.2968 0.6534; neighbours 5 O at 2.39–2.63 Å, 3 I at 3.28–3.36 Å
La ×4 at 0.2392 0.3056 0.8128; neighbours 7 O at 2.42–2.84 Å, 3 I at 3.29–4.19 Å
La ×4 at 0.7389 0.4279 0.8130; neighbours 7 O at 2.42–2.85 Å, 3 I at 3.29–4.14 Å
Si ×4 at 0.0349 0.5634 0.7369; neighbours 4 O at 1.61–1.64 Å
Si ×4 at 0.4648 0.6697 0.7625; neighbours 4 O at 1.61–1.64 Å
I ×4 at 0.6696 0.5510 0.5697; neighbours 3 La at 3.29–3.46 Å
I ×4 at 0.1677 0.1809 0.5697; neighbours 3 La at 3.28–3.45 Å
I ×4 at 0.6331 0.0446 0.5795; neighbours 3 La at 3.29–4.14 Å
I ×4 at 0.1372 0.6902 0.5782; neighbours 3 La at 3.29–4.19 Å
O ×4 at 0.3671 0.6967 0.2964; neighbours 1 Si at 1.61 Å, 3 La at 2.39–2.76 Å
O ×4 at 0.4206 0.4880 0.7691; neighbours 1 Si at 1.61 Å, 3 La at 2.42–2.85 Å
O ×4 at 0.0785 0.7451 0.7301; neighbours 1 Si at 1.61 Å, 3 La at 2.42–2.84 Å
O ×4 at 0.0493 0.5300 0.8097; neighbours 1 Si at 1.64 Å, 3 La at 2.49–2.75 Å
O ×4 at 0.8501 0.5392 0.7138; neighbours 1 Si at 1.63 Å, 3 La at 2.46–2.61 Å
O ×4 at 0.8676 0.5701 0.2971; neighbours 1 Si at 1.61 Å, 3 La at 2.39–2.77 Å
O ×4 at 0.6494 0.6936 0.7861; neighbours 1 Si at 1.63 Å, 3 La at 2.46–2.61 Å
O ×4 at 0.4514 0.7032 0.6898; neighbours 1 Si at 1.64 Å, 3 La at 2.50–2.75 Å
Volume 199.0 Å³ per formula unit, formation energy -645 kcal/mol

### LaV2IO9
Space group Pbcm (No. 57), 52 atoms in the conventional cell
Cell: a = 7.055 Å, b = 14.595 Å, c = 7.272 Å
La ×4 at 0.6484 0.9517 0.7500; neighbours 9 O at 2.43–2.69 Å
V ×4 at 0.9678 0.7500 0.5000; neighbours 5 O at 1.66–1.93 Å
V ×4 at 0.3176 0.7276 0.7500; neighbours 5 O at 1.64–2.01 Å
I ×4 at 0.2016 0.0564 0.7500; neighbours 3 O at 1.78–1.82 Å
O ×8 at 0.3244 0.9915 0.5723; neighbours 1 I at 1.82 Å, 2 La at 2.49–2.69 Å
O ×4 at 0.9766 0.0014 0.7500; neighbours 1 I at 1.78 Å, 1 La at 2.43 Å
O ×8 at 0.8335 0.8408 0.5438; neighbours 1 V at 1.66 Å, 1 La at 2.56 Å
O ×4 at 0.0331 0.7201 0.7500; neighbours 3 V at 1.93–2.01 Å
O ×4 at 0.2405 0.7500 0.5000; neighbours 3 V at 1.92 Å
O ×4 at 0.4892 0.8036 0.7500; neighbours 1 V at 1.64 Å, 1 La at 2.44 Å
O ×4 at 0.5837 0.1250 0.7500; neighbours 1 V at 1.65 Å, 1 La at 2.57 Å
Volume 187.2 Å³ per formula unit, formation energy -660 kcal/mol

### La2Os2I
Space group P6_3/mmc (No. 194), 10 atoms in the conventional cell
Cell: a = 4.296 Å, c = 17.784 Å
La ×4 at 0.0000 0.0000 0.6097; neighbours 6 Os at 3.07–3.24 Å, 3 I at 3.52 Å
Os ×4 at 0.6667 0.3333 0.0077; neighbours 3 Os at 2.50 Å, 6 La at 3.07–3.24 Å
I ×2 at 0.6667 0.3333 0.7500; neighbours 6 La at 3.52 Å
Volume 142.1 Å³ per formula unit, formation energy -63 kcal/mol

### SrLa6OsI12
Space group P-1 (No. 2), 20 atoms in the conventional cell
Cell: a = 9.816 Å, b = 10.031 Å, c = 10.065 Å, α = 106.86 °, β = 106.37 °, γ = 106.46 °
Sr ×1 at 0.5000 0.5000 0.5000; neighbours 6 I at 3.24–3.26 Å
La ×2 at 0.8970 0.6832 0.9722; neighbours 5 I at 3.20–3.39 Å
La ×2 at 0.2931 0.0270 0.0944; neighbours 5 I at 3.26–3.45 Å
La ×2 at 0.0234 0.1030 0.3155; neighbours 5 I at 3.18–3.37 Å
Os ×1 at 0.0000 0.0000 0.0000
I ×2 at 0.3807 0.1474 0.4604; neighbours 2 La at 3.24–3.29 Å, 1 Sr at 3.26 Å
I ×2 at 0.6758 0.0737 0.2300; neighbours 3 La at 3.18–3.45 Å
I ×2 at 0.2379 0.6864 0.0801; neighbours 3 La at 3.20–3.39 Å
I ×2 at 0.0790 0.2345 0.6836; neighbours 3 La at 3.24–3.37 Å
I ×2 at 0.5332 0.6171 0.8499; neighbours 2 La at 3.23–3.29 Å, 1 Sr at 3.26 Å
I ×2 at 0.1433 0.4647 0.3801; neighbours 1 Sr at 3.24 Å, 2 La at 3.28 Å
Volume 834.9 Å³ per formula unit, formation energy -704 kcal/mol

### La2PI2
Space group P-3m1 (No. 164), 5 atoms in the conventional cell
Cell: a = 4.295 Å, c = 10.807 Å
La ×2 at 0.3333 0.6667 0.3516; neighbours 3 P at 2.95 Å, 3 I at 3.26 Å
P ×1 at 0.0000 0.0000 0.5000; neighbours 6 La at 2.95 Å
I ×2 at 0.6667 0.3333 0.1551; neighbours 3 La at 3.26 Å
Volume 172.7 Å³ per formula unit, formation energy -205 kcal/mol